Relaxed crystal structures (computed, machine-learned potential, ±0.03 eV per atom)

### Li2IrO3
Space group Fddd (No. 70), 96 atoms in the conventional cell, origin choice 2
Cell: a = 5.917 Å, b = 8.551 Å, c = 16.734 Å
Li ×16 at 0.3750 0.8750 0.4567; neighbours 6 O at 1.97–2.23 Å
Li ×16 at 0.3750 0.8750 0.6221; neighbours 6 O at 2.03–2.14 Å
Ir ×16 at 0.3750 0.8750 0.7978; neighbours 6 O at 2.00–2.06 Å, 1 Ir at 2.58 Å
O ×16 at 0.1350 0.8750 0.3750; neighbours 4 Li at 1.97–2.14 Å, 2 Ir at 2.01 Å
O ×32 at 0.8931 0.1145 0.4613; neighbours 2 Ir at 2.00–2.06 Å, 4 Li at 2.03–2.23 Å
Volume 52.9 Å³ per formula unit, formation energy -9.35 eV per formula unit

---

### KCu7TeS5ClO24
Space group P4/ncc (No. 130), 156 atoms in the conventional cell, origin choice 2
Cell: a = 9.755 Å, c = 20.390 Å
K ×4 at 0.2500 0.7500 0.7500; neighbours 12 O at 2.71–3.43 Å
Cu ×16 at 0.5151 0.7250 0.1052; neighbours 5 O at 1.93–2.19 Å, 1 Cl at 2.74 Å
Cu ×4 at 0.7500 0.7500 0.7998; neighbours 4 O at 1.94 Å, 1 Cl at 2.49 Å
Cu ×8 at 0.0000 0.0000 0.0000; neighbours 6 O at 1.97–2.38 Å
Te ×4 at 0.7500 0.7500 0.0024; neighbours 4 O at 2.01 Å
S ×16 at 0.5691 0.5072 0.3521; neighbours 4 O at 1.46–1.49 Å
S ×4 at 0.2500 0.7500 0.0000; neighbours 4 O at 1.47 Å
Cl ×4 at 0.2500 0.2500 0.8224; neighbours 5 Cu at 2.49–2.74 Å
O ×16 at 0.6047 0.5478 0.4203; neighbours 1 S at 1.49 Å, 1 Cu at 1.97 Å
O ×16 at 0.4136 0.8574 0.1558; neighbours 1 S at 1.48 Å, 1 Cu at 1.93 Å, 1 K at 2.71 Å
O ×16 at 0.3447 0.6684 0.0407; neighbours 1 S at 1.47 Å, 2 Cu at 2.19–2.38 Å
O ×16 at 0.1647 0.0703 0.6939; neighbours 1 S at 1.46 Å, 1 Cu at 1.94 Å, 1 K at 3.43 Å
O ×16 at 0.9269 0.4529 0.1625; neighbours 1 S at 1.47 Å, 1 Cu at 1.98 Å, 1 K at 3.17 Å
O ×16 at 0.6092 0.8642 0.0490; neighbours 3 Cu at 1.97–2.00 Å, 1 Te at 2.01 Å
Volume 485.1 Å³ per formula unit, formation energy -53.11 eV per formula unit

* * *

Relaxed crystal structures (±0.05 eV/atom)

CaMn2P4O14
Space group P1 (No. 1), 21 atoms in the conventional cell
Cell: a = 6.169 Å, b = 6.176 Å, c = 7.237 Å, α = 65.27 °, β = 85.23 °, γ = 82.51 °
Ca ×1 at 0.6804 0.6491 0.4182; neighbours 7 O at 2.17–2.75 Å
Mn ×1 at 0.1464 0.0801 0.2702; neighbours 6 O at 1.90–2.50 Å
Mn ×1 at 0.8491 0.9288 0.7303; neighbours 6 O at 1.89–2.58 Å
P ×1 at 0.1160 0.6500 0.1473; neighbours 4 O at 1.52–1.57 Å
P ×1 at 0.8900 0.3557 0.8455; neighbours 4 O at 1.49–1.59 Å
P ×1 at 0.3603 0.7993 0.7444; neighbours 4 O at 1.48–1.60 Å
P ×1 at 0.6355 0.2139 0.2389; neighbours 4 O at 1.47–1.57 Å
O ×1 at 0.0922 0.2380 0.9613; neighbours 1 P at 1.49 Å, 1 Mn at 2.07 Å
O ×1 at 0.9002 0.7713 0.0471; neighbours 1 P at 1.52 Å, 1 Mn at 2.12 Å, 1 Ca at 2.75 Å
O ×1 at 0.8271 0.2543 0.6999; neighbours 1 P at 1.53 Å, 1 Mn at 1.92 Å, 1 Ca at 2.55 Å
O ×1 at 0.1793 0.7638 0.2830; neighbours 1 P at 1.52 Å, 1 Mn at 1.90 Å
O ×1 at 0.8839 0.6248 0.7116; neighbours 1 P at 1.53 Å, 1 Mn at 1.92 Å, 1 Ca at 2.50 Å
O ×1 at 0.1011 0.3853 0.2800; neighbours 1 P at 1.52 Å, 1 Mn at 1.90 Å
O ×1 at 0.5399 0.9529 0.7340; neighbours 1 P at 1.53 Å, 1 Mn at 1.89 Å
O ×1 at 0.4610 0.0468 0.2658; neighbours 1 P at 1.53 Å, 1 Mn at 1.92 Å, 1 Ca at 2.49 Å
O ×1 at 0.3010 0.6666 0.9816; neighbours 2 P at 1.57–1.60 Å
O ×1 at 0.6898 0.3299 0.0034; neighbours 2 P at 1.57 Å
O ×1 at 0.1520 0.9609 0.6458; neighbours 1 P at 1.54 Å, 2 Mn at 1.93–2.50 Å
O ×1 at 0.5706 0.4028 0.3111; neighbours 1 P at 1.47 Å, 1 Ca at 2.17 Å
O ×1 at 0.4271 0.6169 0.6630; neighbours 1 P at 1.48 Å, 1 Ca at 2.22 Å
O ×1 at 0.8362 0.0384 0.3452; neighbours 1 P at 1.55 Å, 2 Mn at 1.96–2.58 Å, 1 Ca at 2.54 Å
Volume 248.2 Å³ per formula unit, formation energy -2.543 eV/atom

---

Sm2Fe4Co13
Space group R3m (No. 160), 57 atoms in the conventional cell
Cell: a = 8.360 Å, c = 12.237 Å
Sm ×3 at 0.3333 0.6667 0.3241; neighbours 16 Co at 2.99–3.17 Å, 3 Fe at 3.22 Å, 4 Sm at 3.85–4.83 Å
Sm ×3 at 0.3333 0.6667 0.0098; neighbours 15 Co at 2.99–3.18 Å, 4 Fe at 3.06–3.26 Å, 4 Sm at 3.85–4.83 Å
Fe ×9 at 0.4981 0.5019 0.5003; neighbours 9 Co at 2.39–2.53 Å, 1 Fe at 2.60 Å, 2 Sm at 3.22–3.26 Å
Fe ×3 at 0.3333 0.6667 0.7600; neighbours 10 Co at 2.32–2.66 Å, 3 Fe at 2.60 Å, 1 Sm at 3.06 Å
Co ×18 at 0.9548 0.6210 0.3334; neighbours 3 Fe at 2.39–2.66 Å, 7 Co at 2.40–2.68 Å, 2 Sm at 2.99 Å
Co ×9 at 0.1659 0.8341 0.1784; neighbours 3 Fe at 2.43–2.62 Å, 6 Co at 2.43–2.60 Å, 3 Sm at 3.01–3.18 Å
Co ×9 at 0.4993 0.5007 0.1555; neighbours 2 Fe at 2.41 Å, 7 Co at 2.43–2.62 Å, 3 Sm at 2.99–3.17 Å
Co ×3 at 0.3333 0.6667 0.5700; neighbours 4 Fe at 2.32–2.53 Å, 9 Co at 2.62–2.68 Å, 1 Sm at 3.01 Å
Volume 246.9 Å³ per formula unit, formation energy -0.079 eV/atom
Same arrangement of atoms: Nd2Fe4Co13, Pr2Mn4Co13

---

YAg2Tl
Space group Fm-3m (No. 225), 16 atoms in the conventional cell
Cell: a = 6.925 Å
Y ×4 at 0.0000 0.0000 0.5000; neighbours 8 Ag at 3.00 Å, 6 Tl at 3.46 Å
Tl ×4 at 0.0000 0.0000 0.0000; neighbours 8 Ag at 3.00 Å, 6 Y at 3.46 Å
Ag ×8 at 0.2500 0.7500 0.7500; neighbours 4 Y at 3.00 Å, 4 Tl at 3.00 Å, 6 Ag at 3.46 Å
Volume 83.0 Å³ per formula unit, formation energy -0.304 eV/atom
Same arrangement of atoms: VRu2Zn, ZrCo2In, MnOs2Al, NaPm2Sn

---

ZnH3CNO3
Space group Pna2_1 (No. 33), 36 atoms in the conventional cell
Cell: a = 9.280 Å, b = 7.519 Å, c = 5.362 Å
Zn ×4 at 0.1437 0.1757 0.7563; neighbours 3 O at 1.95–1.98 Å, 1 N at 2.00 Å
H ×4 at 0.3885 0.9569 0.5471; neighbours 1 N at 1.02 Å
H ×4 at 0.5412 0.8636 0.4647; neighbours 1 N at 1.02 Å
H ×4 at 0.4401 0.7723 0.6834; neighbours 1 N at 1.02 Å
C ×4 at 0.3778 0.3565 0.5168; neighbours 3 O at 1.27–1.29 Å
N ×4 at 0.4379 0.8378 0.5169; neighbours 3 H at 1.02 Å, 1 Zn at 2.00 Å
O ×4 at 0.0131 0.1102 0.4860; neighbours 1 C at 1.29 Å, 1 Zn at 1.95 Å
O ×4 at 0.3398 0.2173 0.6386; neighbours 1 C at 1.28 Å, 1 Zn at 1.95 Å
O ×4 at 0.2170 0.9590 0.9237; neighbours 1 C at 1.27 Å, 1 Zn at 1.98 Å
Volume 93.5 Å³ per formula unit, formation energy -1.115 eV/atom

---

CrFe3Ti2P6O24
Space group R3 (No. 146), 108 atoms in the conventional cell
Cell: a = 8.544 Å, c = 20.024 Å
Ti ×3 at 0.3333 0.6667 0.6654; neighbours 6 O at 2.06–2.09 Å
Ti ×3 at 0.3333 0.6667 0.1671; neighbours 6 O at 2.06 Å
Cr ×3 at 0.3333 0.6667 0.8077; neighbours 6 O at 1.91–2.01 Å
Fe ×3 at 0.3333 0.6667 0.5214; neighbours 6 O at 1.89–2.09 Å
Fe ×3 at 0.3333 0.6667 0.3122; neighbours 6 O at 1.90–2.10 Å
Fe ×3 at 0.3333 0.6667 0.0211; neighbours 6 O at 1.89–2.10 Å
P ×9 at 0.0008 0.7068 0.2496; neighbours 4 O at 1.50–1.56 Å
P ×9 at 0.3700 0.0369 0.0839; neighbours 4 O at 1.50–1.56 Å
O ×9 at 0.3248 0.8614 0.3547; neighbours 1 P at 1.50 Å, 1 Fe at 1.90 Å
O ×9 at 0.8340 0.5145 0.2612; neighbours 1 P at 1.56 Å, 1 Ti at 2.06 Å, 1 Fe at 2.09 Å
O ×9 at 0.9901 0.8004 0.1879; neighbours 1 P at 1.50 Å, 1 Cr at 1.91 Å
O ×9 at 0.1653 0.6781 0.2384; neighbours 1 P at 1.56 Å, 1 Ti at 2.06 Å, 1 Fe at 2.10 Å
O ×9 at 0.4618 0.1420 0.1458; neighbours 1 P at 1.50 Å, 1 Fe at 1.89 Å
O ×9 at 0.1766 0.0091 0.0728; neighbours 1 P at 1.56 Å, 1 Cr at 2.01 Å, 1 Ti at 2.09 Å
O ×9 at 0.3448 0.8458 0.0951; neighbours 1 P at 1.55 Å, 1 Ti at 2.07 Å, 1 Fe at 2.10 Å
O ×9 at 0.1282 0.6526 0.9792; neighbours 1 P at 1.51 Å, 1 Fe at 1.89 Å
Volume 422.0 Å³ per formula unit, formation energy -2.442 eV/atom
Same arrangement of atoms: Co2MnV3P6O24, Co2Fe3SnP6O24, CuNi2Fe3P6O24, Ni2Fe3NbP6O24

---

Hg3Te2Cl2
Space group I2_13 (No. 199), 28 atoms in the conventional cell
Cell: a = 9.231 Å
Hg ×12 at 0.2500 0.0645 0.5000; neighbours 2 Te at 2.67 Å, 2 Cl at 2.95 Å
Te ×8 at 0.5361 0.0361 0.4639; neighbours 3 Hg at 2.67 Å
Cl ×8 at 0.7750 0.2750 0.2250; neighbours 3 Hg at 2.95 Å
Volume 196.6 Å³ per formula unit, formation energy -0.523 eV/atom
Same arrangement of atoms: Hg3Se2F2, Hg3Te2Br2, Hg3S2Cl2, Hg3S2F2

---

Sr2ZnMoO6
Space group I4/m (No. 87), 20 atoms in the conventional cell
Cell: a = 5.536 Å, c = 7.997 Å
Sr ×4 at 0.5000 0.0000 0.2500; neighbours 12 O at 2.58–3.04 Å
Zn ×2 at 0.0000 0.0000 0.5000; neighbours 6 O at 2.07–2.09 Å
Mo ×2 at 0.0000 0.0000 0.0000; neighbours 6 O at 1.90 Å
O ×8 at 0.6964 0.7819 0.5000; neighbours 1 Mo at 1.90 Å, 1 Zn at 2.07 Å, 4 Sr at 2.58–3.04 Å
O ×4 at 0.0000 0.0000 0.2390; neighbours 1 Mo at 1.91 Å, 1 Zn at 2.09 Å, 4 Sr at 2.77 Å
Volume 122.5 Å³ per formula unit, formation energy -2.619 eV/atom
Same arrangement of atoms: Sr2ZnWO6, LiSr2ReO6, Sr2NiWO6, Sr2CrSbO6

---

Ti3Sn
Space group Fm-3m (No. 225), 16 atoms in the conventional cell
Cell: a = 6.559 Å
Ti ×8 at 0.2500 0.7500 0.7500; neighbours 10 Ti at 2.84–3.28 Å, 4 Sn at 2.84 Å
Ti ×4 at 0.0000 0.0000 0.5000; neighbours 8 Ti at 2.84 Å, 6 Sn at 3.28 Å
Sn ×4 at 0.0000 0.5000 0.5000; neighbours 14 Ti at 2.84–3.28 Å
Volume 70.6 Å³ per formula unit, formation energy -0.228 eV/atom
Same arrangement of atoms: K3Th, YbCd3, Re3Sb, Yb3Hf